L3Er (Pm-3m), L = Pr, Pm, Gd and Tb (calculated, machine-learned potential, ±0.05 eV per atom)

| compound | a (Å) | shortest distance from L (Å) | formation energy from the elements (eV per formula unit) |
| --- | --- | --- | --- |
| Pr3Er | 5.076 | 3.59 | 0.09 |
| Pm3Er | 5.025 | 3.55 | 0.08 |
| Gd3Er | 5.020 | 3.55 | 0.16 |
| Tb3Er | 4.970 | 3.51 | 0.10 |

ErE6Ge6 (P6/mmm), E = Cr, Mn, Fe and Co

| compound | a (Å) | c (Å) | volume per formula unit (Å³) | formation energy (eV per formula unit) |
| --- | --- | --- | --- | --- |
| ErCr6Ge6 | 5.113 | 8.256 | 187.0 | -3.09 |
| ErMn6Ge6 | 5.169 | 8.119 | 187.9 | -4.47 |
| ErFe6Ge6 | 5.088 | 8.104 | 181.7 | -3.53 |
| ErCo6Ge6 | 5.073 | 7.787 | 173.6 | -4.88 |